## Relaxed crystal structures (computed, machine-learned potential, ±0.03 eV per atom)

Al2O3
Space group P2_1/m (No. 11), 30 atoms in the conventional cell
Cell: a = 6.985 Å, b = 2.868 Å, c = 13.623 Å, β = 102.35 °
Al ×2 at 0.6738 0.7500 0.0278; neighbours 6 O at 1.84–1.93 Å
Al ×2 at 0.0613 0.7500 0.1126; neighbours 4 O at 1.75–1.86 Å
Al ×2 at 0.6969 0.2500 0.2131; neighbours 6 O at 1.90–1.94 Å
Al ×2 at 0.3171 0.2500 0.2958; neighbours 6 O at 1.77–2.30 Å
Al ×2 at 0.0332 0.7500 0.4115; neighbours 6 O at 1.76–1.99 Å
Al ×2 at 0.6495 0.7500 0.4003; neighbours 6 O at 1.75–2.26 Å
O ×2 at 0.8433 0.2500 0.0034; neighbours 3 Al at 1.84–1.93 Å
O ×2 at 0.1866 0.2500 0.1660; neighbours 3 Al at 1.75–1.81 Å
O ×2 at 0.5397 0.2500 0.0781; neighbours 4 Al at 1.84–1.93 Å
O ×2 at 0.8316 0.7500 0.1611; neighbours 4 Al at 1.86–1.93 Å
O ×2 at 0.1937 0.7500 0.3277; neighbours 3 Al at 1.76 Å
O ×2 at 0.5486 0.7500 0.2580; neighbours 5 Al at 1.92–2.30 Å
O ×2 at 0.8545 0.2500 0.3453; neighbours 5 Al at 1.90–2.26 Å
O ×2 at 0.5104 0.2500 0.4088; neighbours 3 Al at 1.75–1.82 Å
O ×2 at 0.1458 0.2500 0.4946; neighbours 4 Al at 1.79–1.97 Å
Volume 44.4 Å³ per formula unit, formation energy -16.90 eV per formula unit

Al2O
Space group P1 (No. 1), 54 atoms in the conventional cell
Cell: a = 5.559 Å, b = 5.572 Å, c = 49.633 Å, α = 89.62 °, β = 88.40 °, γ = 60.83 °
Al ×1 at 0.4516 0.0353 0.0025; neighbours 9 Al at 2.78–2.88 Å
Al ×1 at 0.9510 0.5360 0.0026; neighbours 9 Al at 2.78–2.89 Å
Al ×1 at 0.4512 0.5356 0.0029; neighbours 9 Al at 2.78–2.88 Å
Al ×1 at 0.1332 0.6982 0.9548; neighbours 12 Al at 2.77–2.88 Å
Al ×1 at 0.1321 0.1988 0.9544; neighbours 12 Al at 2.78–2.89 Å
Al ×1 at 0.6319 0.6982 0.9547; neighbours 12 Al at 2.77–2.87 Å
Al ×1 at 0.6315 0.2002 0.9547; neighbours 12 Al at 2.78–2.88 Å
Al ×1 at 0.3130 0.3618 0.9072; neighbours 12 Al at 2.78–2.87 Å
Al ×1 at 0.3126 0.8618 0.9072; neighbours 12 Al at 2.78–2.88 Å
Al ×1 at 0.8124 0.3616 0.9071; neighbours 12 Al at 2.78–2.87 Å
Al ×1 at 0.8126 0.8618 0.9080; neighbours 12 Al at 2.78–2.87 Å
Al ×1 at 0.9927 0.5263 0.8600; neighbours 12 Al at 2.77–2.89 Å
Al ×1 at 0.4951 0.0234 0.8601; neighbours 12 Al at 2.77–2.88 Å
Al ×1 at 0.4935 0.5249 0.8592; neighbours 12 Al at 2.78–2.88 Å
Al ×1 at 0.9935 0.0232 0.8599; neighbours 12 Al at 2.77–2.90 Å
Al ×1 at 0.1755 0.6871 0.8114; neighbours 10 Al at 2.78–2.90 Å
Al ×1 at 0.6713 0.1940 0.8122; neighbours 10 Al at 2.77–2.87 Å
Al ×1 at 0.6737 0.6904 0.8117; neighbours 10 Al at 2.77–2.89 Å
Al ×1 at 0.1735 0.1897 0.8142; neighbours 9 Al at 2.78–2.82 Å
Al ×1 at 0.8495 0.8606 0.7661; neighbours 3 Al at 2.78 Å
Al ×1 at 0.3479 0.8625 0.7658; neighbours 1 O at 2.05 Å
Al ×1 at 0.3537 0.3423 0.7639; neighbours 1 O at 2.02 Å
Al ×1 at 0.8596 0.3497 0.7656; neighbours 1 O at 2.03 Å
Al ×1 at 0.9495 0.6841 0.7179; neighbours 3 O at 1.79–1.88 Å
Al ×1 at 0.4788 0.5506 0.7054; neighbours 5 O at 1.80–2.03 Å
Al ×1 at 0.4423 0.1059 0.6877; neighbours 4 O at 1.72–1.81 Å
Al ×1 at 0.9949 0.0418 0.6703; neighbours 4 O at 1.72–1.77 Å
Al ×1 at 0.2807 0.0026 0.6256; neighbours 5 O at 1.81–1.92 Å
Al ×1 at 0.8139 0.8895 0.6138; neighbours 4 O at 1.74–1.82 Å
Al ×1 at 0.6683 0.4866 0.6083; neighbours 4 O at 1.77–1.82 Å
Al ×1 at 0.2444 0.3588 0.5810; neighbours 5 O at 1.77–1.98 Å
Al ×1 at 0.2172 0.8258 0.5632; neighbours 5 O at 1.82–1.90 Å
Al ×1 at 0.1622 0.1558 0.5210; neighbours 5 O at 1.80–1.99 Å
Al ×1 at 0.5355 0.3350 0.5228; neighbours 4 O at 1.77–1.84 Å
Al ×1 at 0.8929 0.7051 0.5158; neighbours 4 O at 1.73–1.89 Å
Al ×1 at 0.9511 0.0355 0.0025; neighbours 9 Al at 2.78–2.88 Å
O ×1 at 0.2491 0.3599 0.7110; neighbours 3 Al at 1.72–2.03 Å
O ×1 at 0.5293 0.5220 0.7414; neighbours 4 Al at 1.81–2.05 Å
O ×1 at 0.6528 0.7579 0.6976; neighbours 3 Al at 1.78–1.87 Å
O ×1 at 0.1410 0.8218 0.6969; neighbours 3 Al at 1.72–1.88 Å
O ×1 at 0.6581 0.2617 0.6813; neighbours 3 Al at 1.74–1.85 Å
O ×1 at 0.2333 0.1498 0.6603; neighbours 3 Al at 1.75–1.87 Å
O ×1 at 0.0322 0.8999 0.6377; neighbours 3 Al at 1.74–1.82 Å
O ×1 at 0.6410 0.7430 0.6327; neighbours 3 Al at 1.78–1.85 Å
O ×1 at 0.0339 0.2966 0.6069; neighbours 3 Al at 1.78–1.86 Å
O ×1 at 0.5461 0.2384 0.6068; neighbours 3 Al at 1.82–1.98 Å
O ×1 at 0.4145 0.7904 0.5930; neighbours 3 Al at 1.77–1.92 Å
O ×1 at 0.9892 0.7348 0.5833; neighbours 3 Al at 1.76–1.87 Å
O ×1 at 0.1803 0.1640 0.5571; neighbours 3 Al at 1.77–1.82 Å
O ×1 at 0.4348 0.4556 0.5563; neighbours 3 Al at 1.77–1.84 Å
O ×1 at 0.0756 0.8856 0.5278; neighbours 3 Al at 1.82–1.90 Å
O ×1 at 0.7942 0.4257 0.5151; neighbours 3 Al at 1.77–1.89 Å
O ×1 at 0.5695 0.9925 0.5176; neighbours 3 Al at 1.73–1.99 Å
O ×1 at 0.2175 0.4313 0.5061; neighbours 3 Al at 1.76–1.85 Å
Volume 74.5 Å³ per formula unit, formation energy -5.10 eV per formula unit

Al2O3
Space group P1 (No. 1), 100 atoms in the conventional cell
Cell: a = 10.148 Å, b = 10.215 Å, c = 10.361 Å, α = 93.29 °, β = 94.77 °, γ = 92.46 °
Al: neighbours 4 to 6 O at 1.65–2.32 Å
O: neighbours 2 to 4 Al at 1.65–2.32 Å
Volume 53.4 Å³ per formula unit, formation energy -16.15 eV per formula unit

Al2O3
Space group P1 (No. 1), 100 atoms in the conventional cell
Cell: a = 9.830 Å, b = 10.282 Å, c = 10.295 Å, α = 91.77 °, β = 90.64 °, γ = 91.80 °
Al: neighbours 4 to 6 O at 1.70–2.14 Å
O: neighbours 2 to 4 Al at 1.70–2.14 Å
Volume 52.0 Å³ per formula unit, formation energy -16.28 eV per formula unit

* * *

## Relaxed crystal structure

Al2O3
Space group P1 (No. 1), 40 atoms in the conventional cell
Cell: a = 5.773 Å, b = 5.899 Å, c = 14.180 Å, α = 79.77 °, β = 86.68 °, γ = 62.21 °
Al ×1 at 0.0089 0.2119 0.9265; neighbours 4 O at 1.74–1.80 Å
Al ×1 at 0.1347 0.9733 0.7386; neighbours 5 O at 1.72–2.06 Å
Al ×1 at 0.4860 0.9125 0.5837; neighbours 5 O at 1.75–2.02 Å
Al ×1 at 0.5123 0.2432 0.8729; neighbours 4 O at 1.74–1.76 Å
Al ×1 at 0.1593 0.4986 0.7012; neighbours 4 O at 1.69–1.77 Å
Al ×1 at 0.6668 0.5179 0.7411; neighbours 5 O at 1.72–2.01 Å
Al ×1 at 0.5287 0.4144 0.5489; neighbours 4 O at 1.71–1.80 Å
Al ×1 at 0.8559 0.6026 0.1799; neighbours 5 O at 1.79–1.94 Å
Al ×1 at 0.7681 0.7803 0.3763; neighbours 4 O at 1.76–1.84 Å
Al ×1 at 0.9957 0.9226 0.5290; neighbours 4 O at 1.74–1.83 Å
Al ×1 at 0.7632 0.3398 0.3383; neighbours 6 O at 1.85–1.99 Å
Al ×1 at 0.3293 0.2866 0.3855; neighbours 4 O at 1.75–1.81 Å
Al ×1 at 0.9248 0.0685 0.1548; neighbours 4 O at 1.75–1.85 Å
Al ×1 at 0.3671 0.4968 0.1571; neighbours 5 O at 1.83–2.01 Å
Al ×1 at 0.0110 0.7073 0.9489; neighbours 4 O at 1.75–1.87 Å
Al ×1 at 0.4586 0.9892 0.0574; neighbours 4 O at 1.76–1.84 Å
O ×1 at 0.4850 0.3335 0.7481; neighbours 3 Al at 1.75–1.82 Å
O ×1 at 0.9869 0.7769 0.7458; neighbours 2 Al at 1.69–1.72 Å
O ×1 at 0.6532 0.9374 0.9482; neighbours 3 Al at 1.76–1.87 Å
O ×1 at 0.0082 0.3072 0.7450; neighbours 3 Al at 1.74–1.77 Å
O ×1 at 0.9218 0.9717 0.4042; neighbours 3 Al at 1.78–1.99 Å
O ×1 at 0.1858 0.3932 0.9102; neighbours 3 Al at 1.76–1.82 Å
O ×1 at 0.5037 0.4357 0.4274; neighbours 3 Al at 1.71–1.85 Å
O ×1 at 0.1880 0.5769 0.5765; neighbours 3 Al at 1.76–1.83 Å
O ×1 at 0.4719 0.8489 0.7279; neighbours 3 Al at 1.72–2.02 Å
O ×1 at 0.1250 0.9180 0.8859; neighbours 3 Al at 1.74–2.06 Å
O ×1 at 0.4796 0.9520 0.4454; neighbours 3 Al at 1.81–1.93 Å
O ×1 at 0.0837 0.5792 0.0723; neighbours 3 Al at 1.77–1.94 Å
O ×1 at 0.6879 0.4110 0.8841; neighbours 3 Al at 1.74–2.01 Å
O ×1 at 0.6788 0.0734 0.5808; neighbours 3 Al at 1.76–1.80 Å
O ×1 at 0.5942 0.1634 0.1080; neighbours 3 Al at 1.81–2.01 Å
O ×1 at 0.4919 0.2990 0.2751; neighbours 3 Al at 1.79–1.98 Å
O ×1 at 0.9926 0.4297 0.4038; neighbours 3 Al at 1.75–1.97 Å
O ×1 at 0.6629 0.5682 0.6036; neighbours 3 Al at 1.73–1.92 Å
O ×1 at 0.5629 0.6640 0.1114; neighbours 3 Al at 1.76–1.85 Å
O ×1 at 0.1451 0.0472 0.5933; neighbours 3 Al at 1.74–2.03 Å
O ×1 at 0.0638 0.7437 0.2128; neighbours 3 Al at 1.75–1.92 Å
O ×1 at 0.1105 0.0961 0.0509; neighbours 3 Al at 1.80 Å
O ×1 at 0.9589 0.2663 0.2265; neighbours 3 Al at 1.76–1.89 Å
O ×1 at 0.6540 0.7003 0.2811; neighbours 3 Al at 1.76–1.94 Å
Volume 52.5 Å³ per formula unit, formation energy -16.21 eV per formula unit